Relaxed crystal structures (calculated, ±0.05 eV/atom)

### Ce2PtIn8
Space group P4/mmm (No. 123), 11 atoms in the conventional cell
Cell: a = 4.656 Å, c = 12.081 Å
Ce ×2; neighbours 12 In at 3.23–3.29 Å, 1 Pt at 3.72 Å, 5 Ce at 4.64–4.66 Å
In ×4; neighbours 2 Pt at 2.76 Å, 7 In at 2.97–3.29 Å, 2 Ce at 3.23 Å
In ×2; neighbours 4 Ce at 3.29 Å, 8 In at 3.29 Å
In ×2; neighbours 8 In at 3.22–3.30 Å, 4 Ce at 3.29 Å
Pt ×1; neighbours 8 In at 2.76 Å, 2 Ce at 3.72 Å
Volume 261.9 Å³ per formula unit, formation energy −0.602 eV/atom
Same arrangement of atoms: Tm2CoGa8, Sc2NiGa8, Tm2CoIn8, Y2CoIn8

### CePtIn
Space group P-62m (No. 189), 9 atoms in the conventional cell
Cell: a = 7.602 Å, c = 4.012 Å
Ce ×3; neighbours 5 Pt at 3.05–3.13 Å, 6 In at 3.25–3.39 Å, 6 Ce at 3.97–4.01 Å
In ×3; neighbours 4 Pt at 2.77–2.90 Å, 6 Ce at 3.25–3.39 Å, 2 In at 3.31 Å
Pt ×1; neighbours 6 In at 2.77 Å, 3 Ce at 3.13 Å
Pt ×2; neighbours 3 In at 2.90 Å, 6 Ce at 3.05 Å
Volume 66.9 Å³ per formula unit, formation energy −1.062 eV/atom
Same arrangement of atoms: YbPdTl, PrRhSn, NdPdIn, MgYPd

### CePt2In2
Space group P2_1/m (No. 11), 20 atoms in the conventional cell
Cell: a = 10.117 Å, b = 4.430 Å, c = 10.159 Å, β = 116.85 °
Ce ×2; neighbours 7 Pt at 2.87–4.08 Å, 9 In at 3.27–3.49 Å, 3 Ce at 4.02–4.43 Å
Ce ×2; neighbours 7 Pt at 2.95–3.16 Å, 8 In at 3.31–3.68 Å, 3 Ce at 4.02–4.43 Å
In ×2; neighbours 4 Pt at 2.68–2.85 Å, 3 In at 3.10–3.20 Å, 5 Ce at 3.31–3.40 Å
In ×2; neighbours 4 Pt at 2.73–2.77 Å, 4 In at 3.09–3.26 Å, 4 Ce at 3.27–3.34 Å
In ×2; neighbours 5 Pt at 2.75–2.91 Å, 4 In at 3.15–3.44 Å, 4 Ce at 3.33–3.68 Å
In ×2; neighbours 6 Pt at 2.73–2.90 Å, 3 In at 3.09–3.15 Å, 4 Ce at 3.35–3.61 Å
Pt ×2; neighbours 6 In at 2.75–2.90 Å, 2 Pt at 2.81–2.97 Å, 3 Ce at 3.19–4.08 Å
Pt ×2; neighbours 5 In at 2.81–2.91 Å, 3 Ce at 2.87–3.13 Å, 2 Pt at 2.94–2.97 Å
Pt ×2; neighbours 5 In at 2.68–2.76 Å, 5 Ce at 3.16–3.99 Å
Pt ×2; neighbours 3 In at 2.73–2.77 Å, 4 Pt at 2.81–2.94 Å, 3 Ce at 2.95–3.07 Å
Volume 101.6 Å³ per formula unit, formation energy −0.899 eV/atom

### Ce5Pt2In4
Space group Pbam (No. 55), 22 atoms in the conventional cell
Cell: a = 8.159 Å, b = 18.478 Å, c = 3.775 Å
Ce ×4 at 0.6245 0.4183 0.5000; neighbours 2 Pt at 2.96 Å, 6 In at 3.32–3.48 Å, 8 Ce at 3.42–5.09 Å
Ce ×4 at 0.2567 0.7775 0.5000; neighbours 4 Pt at 2.98–3.03 Å, 6 In at 3.38–3.42 Å, 7 Ce at 3.75–4.57 Å
Ce ×2 at 0.5000 0.0000 0.5000; neighbours 8 In at 3.31–3.39 Å, 10 Ce at 3.42–5.09 Å
In ×4 at 0.0652 0.6499 0.0000; neighbours 1 Pt at 2.93 Å, 1 In at 3.24 Å, 8 Ce at 3.39–3.42 Å
In ×4 at 0.7911 0.0721 0.0000; neighbours 1 Pt at 2.95 Å, 1 In at 3.24 Å, 8 Ce at 3.31–3.48 Å
Pt ×4 at 0.4797 0.6959 0.0000; neighbours 2 In at 2.93–2.95 Å, 6 Ce at 2.96–3.03 Å
Volume 284.5 Å³ per formula unit, formation energy −0.847 eV/atom

---

### Ce12Pt7In
Space group I4/mcm (No. 140), 80 atoms in the conventional cell
Cell: a = 12.012 Å, c = 14.408 Å
Ce ×32 at 0.2926 0.4271 0.8575; neighbours 5 Pt at 2.95–3.38 Å, 1 In at 3.34 Å, 10 Ce at 3.56–4.77 Å
Ce ×8 at 0.1721 0.6721 0.0000; neighbours 5 Pt at 2.82–3.61 Å, 10 Ce at 3.57–3.87 Å
Ce ×8 at 0.5000 0.0000 0.3583; neighbours 6 Pt at 2.94–3.77 Å, 12 Ce at 3.12–4.77 Å
In ×4 at 0.5000 0.5000 0.0000; neighbours 8 Ce at 3.34 Å
Pt ×16 at 0.8260 0.3260 0.1954; neighbours 9 Ce at 2.82–3.77 Å, 1 Pt at 3.02 Å
Pt ×8 at 0.1242 0.3758 0.0000; neighbours 9 Ce at 2.94–3.61 Å
Pt ×4 at 0.0000 0.0000 0.2500; neighbours 8 Ce at 3.06 Å
Volume 519.7 Å³ per formula unit, formation energy −0.884 eV/atom
Same arrangement of atoms: Nd12Pt7In, Ho12Pt7In, Pr12Pt7In

---

### Ce2Pt2In
Space group P4/mbm (No. 127), 10 atoms in the conventional cell
Cell: a = 7.770 Å, c = 3.828 Å
Ce ×4 at 0.6722 0.8278 0.5000; neighbours 6 Pt at 2.89–3.05 Å, 4 In at 3.46 Å, 7 Ce at 3.78–4.07 Å
In ×2 at 0.5000 0.5000 0.0000; neighbours 4 Pt at 3.05 Å, 8 Ce at 3.46 Å
Pt ×4 at 0.6304 0.1304 0.0000; neighbours 1 Pt at 2.87 Å, 6 Ce at 2.89–3.05 Å, 2 In at 3.05 Å
Volume 115.5 Å³ per formula unit, formation energy −1.077 eV/atom
Same arrangement of atoms: MgEr2Ni2, Tm2Pd2Cd, Nd2Au2In, MgSm2Pd2